# Crystal structures of LiSr4Sm2Ta2O12 (computed, ±7 meV/atom)

a) P1, 295.6 Å³ per formula unit, relative energy 0 meV/atom
   Sr: 8 to 9 O at 2.44–3.33 Å
   Li: 4 O at 1.86–1.94 Å
   Sm: 6 O at 2.28–2.47 Å
   Ta: 6 O at 1.91–2.24 Å
   O: 0 to 1 Li at 1.86–1.94 Å, 1 Ta at 1.91–2.24 Å, 1 Sm at 2.28–2.47 Å, 2 to 3 Sr at 2.44–3.33 Å
b) P1, 301.1 Å³ per formula unit, relative energy 24 meV/atom
   Sr: 6 to 9 O at 2.42–3.37 Å
   Li: 3 O at 1.77–1.80 Å
   Sm: 6 O at 2.27–2.52 Å
   Ta: 6 O at 1.91–2.09 Å
   O: 1 Ta at 1.91–2.09 Å, 1 Sm at 2.27–2.52 Å, 2 to 4 Sr at 2.42–3.37 Å, 0 to 1 Li at 1.77–1.80 Å
c) P1, 293.2 Å³ per formula unit, relative energy 3 meV/atom
   Sr: 8 to 9 O at 2.45–3.39 Å
   Li: 4 O at 1.92–2.08 Å
   Sm: 6 O at 2.29–2.59 Å
   Ta: 6 O at 1.95–2.09 Å
   O: 0 to 1 Li at 1.92–2.08 Å, 1 Ta at 1.95–2.09 Å, 1 Sm at 2.29–2.59 Å, 2 to 3 Sr at 2.45–3.39 Å